Solid-state reactions, energies at 0 K (computed)

NaBr + RbCl = NaCl + RbBr
Formation energies (eV): NaBr −3.68; RbCl −4.52; NaCl −4.28; RbBr −4.03.
ΔE = 1×(−4.28) + 1×(−4.03) − 1×(−3.68) − 1×(−4.52) = −0.11 ± 0.03 eV

K2S + BeI2 = 2 KI + BeS
Formation energies (eV): K2S −3.76; BeI2 −2.18; KI −3.41; BeS −2.67.
ΔE = 2×(−3.41) + 1×(−2.67) − 1×(−3.76) − 1×(−2.18) = −3.55 ± 0.14 eV

NaBr + KI = NaI + KBr
Formation energies (eV): NaBr −3.680; KI −3.407; NaI −3.005; KBr −4.010.
ΔE = 1×(−3.005) + 1×(−4.010) − 1×(−3.680) − 1×(−3.407) ≈ 0.07 ± 0.03 eV

4 AlF3 + 3 ZrTe2 = 2 Al2Te3 + 3 ZrF4
Formation energies (eV): AlF3 −15.703; ZrTe2 −3.079; Al2Te3 −2.827; ZrF4 −19.887.
ΔE = 2×(−2.827) + 3×(−19.887) − 4×(−15.703) − 3×(−3.079) ≈ 6.73 ± 0.8 eV

2 AgF + CdI2 = 2 AgI + CdF2
Formation energies (eV): AgF −2.12; CdI2 −2.13; AgI −0.65; CdF2 −7.31.
ΔE = 2×(−0.65) + 1×(−7.31) − 2×(−2.12) − 1×(−2.13) = −2.24 ± 0.05 eV

Cd3N2 + Sc2Te3 = 3 CdTe + 2 ScN
Formation energies (eV): Cd3N2 2.368; Sc2Te3 −7.156; CdTe −1.063; ScN −4.271.
ΔE = 3×(−1.063) + 2×(−4.271) − 1×(2.368) − 1×(−7.156) ≈ −6.94 ± 0.3 eV

Ag2Te + CdCl2 = 2 AgCl + CdTe
Formation energies (eV): Ag2Te −0.341; CdCl2 −4.087; AgCl −1.321; CdTe −1.063.
ΔE = 2×(−1.321) + 1×(−1.063) − 1×(−0.341) − 1×(−4.087) ≈ 0.72 ± 0.18 eV

2 NaF + SrSe = Na2Se + SrF2
Formation energies (eV): NaF −5.973; SrSe −4.762; Na2Se −3.805; SrF2 −12.767.
ΔE = 1×(−3.805) + 1×(−12.767) − 2×(−5.973) − 1×(−4.762) ≈ 0.14 ± 0.18 eV

3 RbCl + NdF3 = 3 RbF + NdCl3
Formation energies (eV): RbCl −4.52; NdF3 −17.61; RbF −5.78; NdCl3 −10.75.
ΔE = 3×(−5.78) + 1×(−10.75) − 3×(−4.52) − 1×(−17.61) = 3.08 ± 0.07 eV

Li2Se + Na2S = Li2S + Na2Se
Formation energies (eV): Li2Se −4.360; Na2S −3.852; Li2S −4.634; Na2Se −3.805.
ΔE = 1×(−4.634) + 1×(−3.805) − 1×(−4.360) − 1×(−3.852) ≈ −0.23 ± 0.18 eV

Rb2O + 2 CsI -> 2 RbI + Cs2O
Formation energies (eV): Rb2O -3.358; CsI -3.609; RbI -3.456; Cs2O -3.516.
ΔE = 2×(-3.456) + 1×(-3.516) − 1×(-3.358) − 2×(-3.609) ≈ 0.15 ± 0.12 eV

3 Ag2S + Y2Te3 -> 3 Ag2Te + Y2S3
Formation energies (eV): Ag2S -0.309; Y2Te3 -8.413; Ag2Te -0.341; Y2S3 -12.183.
ΔE = 3×(-0.341) + 1×(-12.183) − 3×(-0.309) − 1×(-8.413) ≈ -3.87 ± 0.4 eV

2 MgO + HfCl4 -> 2 MgCl2 + HfO2
Formation energies (eV): MgO -6.257; HfCl4 -10.397; MgCl2 -6.670; HfO2 -11.631.
ΔE = 2×(-6.670) + 1×(-11.631) − 2×(-6.257) − 1×(-10.397) ≈ -2.06 ± 0.15 eV

2 LiCl + Na2S -> Li2S + 2 NaCl
Formation energies (eV): LiCl -4.25; Na2S -3.85; Li2S -4.63; NaCl -4.28.
ΔE = 1×(-4.63) + 2×(-4.28) − 2×(-4.25) − 1×(-3.85) = -0.84 ± 0.16 eV

3 ZnO + Sc2S3 -> 3 ZnS + Sc2O3
Formation energies (eV): ZnO -3.65; Sc2S3 -11.07; ZnS -2.09; Sc2O3 -19.93.
ΔE = 3×(-2.09) + 1×(-19.93) − 3×(-3.65) − 1×(-11.07) = -4.18 ± 0.3 eV

Al2O3 + 2 LaF3 -> 2 AlF3 + La2O3
Formation energies (eV): Al2O3 -17.46; LaF3 -17.87; AlF3 -15.70; La2O3 -18.57.
ΔE = 2×(-15.70) + 1×(-18.57) − 1×(-17.46) − 2×(-17.87) = 3.23 ± 0.2 eV

2 KI + CdO -> K2O + CdI2
Formation energies (eV): KI -3.41; CdO -2.66; K2O -3.63; CdI2 -2.13.
ΔE = 1×(-3.63) + 1×(-2.13) − 2×(-3.41) − 1×(-2.66) = 3.72 ± 0.1 eV

4 LaF3 + 3 HfTe2 -> 2 La2Te3 + 3 HfF4
Formation energies (eV): LaF3 -17.874; HfTe2 -2.971; La2Te3 -9.143; HfF4 -20.118.
ΔE = 2×(-9.143) + 3×(-20.118) − 4×(-17.874) − 3×(-2.971) ≈ 1.77 ± 0.8 eV

3 BaSe + Lu2S3 -> 3 BaS + Lu2Se3
Formation energies (eV): BaSe -4.789; Lu2S3 -11.690; BaS -4.907; Lu2Se3 -10.598.
ΔE = 3×(-4.907) + 1×(-10.598) − 3×(-4.789) − 1×(-11.690) ≈ 0.74 ± 0.3 eV

Na2O + BeTe -> Na2Te + BeO
Formation energies (eV): Na2O -4.29; BeTe -1.12; Na2Te -3.33; BeO -6.33.
ΔE = 1×(-3.33) + 1×(-6.33) − 1×(-4.29) − 1×(-1.12) = -4.25 ± 0.15 eV

3 ZnF2 + 2 NdCl3 → 3 ZnCl2 + 2 NdF3   -63 ± 3 kcal/mol
6 CsI + Lu2Te3 → 3 Cs2Te + 2 LuI3   160 ± 12 kcal/mol
3 Ag2O + La2Se3 → 3 Ag2Se + La2O3   -167 ± 10 kcal/mol